# Crystal structures (computed, from a machine-learned potential, ±5 kJ/mol per atom)

### SrCa7Mn7FeO24
Space group R3m (No. 160), 120 atoms in the conventional cell
Cell: a = 10.573 Å, c = 12.950 Å
Sr ×3 at 0.0000 0.0000 0.2501; neighbours 12 O at 2.67 Å
Ca ×9 at 0.6672 0.8336 0.5830; neighbours 12 O at 2.61–2.65 Å
Ca ×9 at 0.8336 0.1664 0.4166; neighbours 12 O at 2.64–2.66 Å
Ca ×3 at 0.0000 0.0000 0.7494; neighbours 12 O at 2.63 Å
Mn ×9 at 0.1662 0.3324 0.8329; neighbours 6 O at 1.86–1.88 Å
Mn ×9 at 0.8339 0.1661 0.6668; neighbours 6 O at 1.86–1.88 Å
Mn ×3 at 0.0000 0.0000 0.5006; neighbours 6 O at 1.86 Å
Fe ×3 at 0.0000 0.0000 0.9990; neighbours 6 O at 1.86–1.88 Å
O ×9 at 0.0831 0.9169 0.9160; neighbours 1 Fe at 1.86 Å, 1 Mn at 1.86 Å, 4 Ca at 2.64–2.66 Å
O ×18 at 0.2492 0.2490 0.7501; neighbours 2 Mn at 1.86 Å, 4 Ca at 2.63–2.65 Å
O ×9 at 0.9170 0.0830 0.5840; neighbours 2 Mn at 1.86 Å, 4 Ca at 2.63–2.65 Å
O ×9 at 0.2491 0.7509 0.7484; neighbours 1 Mn at 1.87 Å, 1 Fe at 1.88 Å, 3 Ca at 2.62–2.65 Å, 1 Sr at 2.67 Å
O ×18 at 0.4139 0.0806 0.5835; neighbours 2 Mn at 1.87 Å, 3 Ca at 2.61–2.65 Å, 1 Sr at 2.67 Å
O ×9 at 0.0842 0.9158 0.4187; neighbours 2 Mn at 1.87 Å, 3 Ca at 2.61–2.64 Å, 1 Sr at 2.67 Å
Volume 417.9 Å³ per formula unit, formation energy -9430 kJ/mol

### Mg6ZnCd
Space group Amm2 (No. 38), 16 atoms in the conventional cell
Cell: a = 4.977 Å, b = 6.343 Å, c = 10.623 Å
Mg ×4 at 0.0000 0.7498 0.0857; neighbours 2 Zn at 3.06–3.13 Å, 8 Mg at 3.08–3.17 Å, 2 Cd at 3.09 Å
Mg ×4 at 0.5000 0.7549 0.9132; neighbours 8 Mg at 3.03–3.23 Å, 2 Zn at 3.06 Å, 2 Cd at 3.08 Å
Mg ×2 at 0.5000 0.5000 0.1686; neighbours 10 Mg at 3.03–3.17 Å, 2 Zn at 3.03 Å
Mg ×2 at 0.5000 0.5000 0.6671; neighbours 2 Cd at 3.06 Å, 10 Mg at 3.07–3.17 Å
Zn ×2 at 0.0000 0.5000 0.3320; neighbours 10 Mg at 3.03–3.13 Å, 2 Cd at 3.17 Å
Cd ×2 at 0.0000 0.5000 0.8349; neighbours 10 Mg at 3.06–3.10 Å, 2 Zn at 3.17 Å
Volume 167.7 Å³ per formula unit, formation energy -10 kJ/mol

### TiO2
Space group P6_3mc (No. 186), 6 atoms in the conventional cell
Cell: a = 2.965 Å, c = 8.982 Å
Ti ×2 at 0.6667 0.3333 0.2498; neighbours 6 O at 1.96 Å
O ×2 at 0.6667 0.3333 0.8562; neighbours 3 Ti at 1.96 Å
O ×2 at 0.0000 0.0000 0.6441; neighbours 3 Ti at 1.96 Å
Volume 34.2 Å³ per formula unit, formation energy -899 kJ/mol

### CrN5O15
Space group P1 (No. 1), 63 atoms in the conventional cell
Cell: a = 9.467 Å, b = 10.254 Å, c = 10.265 Å, α = 119.93 °, β = 90.16 °, γ = 90.13 °
Cr: neighbours 6 O at 1.57–2.05 Å
N: neighbours 2 to 3 O at 1.11–1.36 Å
O: neighbours 0 to 1 N at 1.11–1.36 Å, 0 to 1 Cr at 1.57–2.05 Å
Volume 287.8 Å³ per formula unit, formation energy -709 kJ/mol

### AsS
Space group P1 (No. 1), 48 atoms in the conventional cell
Cell: a = 6.780 Å, b = 8.013 Å, c = 23.669 Å, α = 91.31 °, β = 94.17 °, γ = 102.79 °
As ×1 at 0.1763 0.1364 0.0255; neighbours 2 S at 2.29–2.31 Å, 1 As at 2.57 Å
As ×1 at 0.4546 0.3081 0.8344; neighbours 2 S at 2.28–2.30 Å, 1 As at 2.51 Å
As ×1 at 0.4718 0.7546 0.8259; neighbours 3 S at 2.25–2.29 Å
As ×1 at 0.6270 0.0481 0.4587; neighbours 3 S at 2.25–2.30 Å
As ×1 at 0.8247 0.3841 0.5715; neighbours 2 S at 2.24 Å, 1 As at 2.49 Å
As ×1 at 0.8701 0.1509 0.3149; neighbours 1 S at 2.27 Å, 1 As at 2.30 Å
As ×1 at 0.8086 0.7566 0.6746; neighbours 1 S at 2.25 Å, 2 As at 2.49 Å
As ×1 at 0.5462 0.2499 0.0033; neighbours 3 As at 2.45–2.57 Å
As ×1 at 0.0356 0.3232 0.1532; neighbours 2 S at 2.25–2.31 Å, 1 As at 2.53 Å
As ×1 at 0.0979 0.6274 0.1933; neighbours 2 S at 2.28 Å, 1 As at 2.53 Å
As ×1 at 0.9616 0.6663 0.3354; neighbours 3 S at 2.24–2.30 Å
As ×1 at 0.9565 0.2310 0.6511; neighbours 2 S at 2.25 Å, 1 As at 2.49 Å
As ×1 at 0.9072 0.5938 0.7571; neighbours 1 S at 2.24 Å, 2 As at 2.45–2.50 Å
As ×1 at 0.0266 0.9587 0.8374; neighbours 3 S at 2.29–2.32 Å
As ×1 at 0.4584 0.7528 0.0455; neighbours 1 S at 2.30 Å, 2 As at 2.46–2.49 Å
As ×1 at 0.1813 0.1007 0.3449; neighbours 1 S at 2.25 Å, 1 As at 2.30 Å
As ×1 at 0.1699 0.7493 0.6999; neighbours 1 S at 2.33 Å, 2 As at 2.45–2.49 Å
As ×1 at 0.1345 0.3952 0.4565; neighbours 2 S at 2.24 Å, 1 As at 2.51 Å
As ×1 at 0.2378 0.8382 0.5485; neighbours 2 S at 2.26 Å, 1 As at 2.52 Å
As ×1 at 0.5522 0.7911 0.2691; neighbours 3 S at 2.25–2.28 Å
As ×1 at 0.6415 0.1682 0.9081; neighbours 1 S at 2.24 Å, 2 As at 2.50 Å
As ×1 at 0.6980 0.0380 0.0532; neighbours 3 As at 2.45–2.49 Å
As ×1 at 0.4101 0.6463 0.4934; neighbours 1 S at 2.26 Å, 2 As at 2.51 Å
As ×1 at 0.7308 0.8178 0.9808; neighbours 1 S at 2.30 Å, 2 As at 2.46–2.49 Å
S ×1 at 0.1365 0.2416 0.8673; neighbours 2 As at 2.30 Å
S ×1 at 0.1778 0.7481 0.9839; neighbours 1 S at 2.11 Å, 1 As at 2.30 Å
S ×1 at 0.3991 0.0958 0.5197; neighbours 2 As at 2.26–2.28 Å
S ×1 at 0.6384 0.5349 0.6176; neighbours 2 As at 2.25 Å
S ×1 at 0.8587 0.9447 0.2463; neighbours 2 As at 2.27 Å
S ×1 at 0.1508 0.5306 0.2816; neighbours 2 As at 2.28 Å
S ×1 at 0.7119 0.9611 0.7924; neighbours 2 As at 2.25–2.32 Å
S ×1 at 0.4076 0.9206 0.8994; neighbours 2 As at 2.24–2.29 Å
S ×1 at 0.5944 0.5635 0.8813; neighbours 2 As at 2.28 Å
S ×1 at 0.8833 0.4555 0.3995; neighbours 2 As at 2.24–2.30 Å
S ×1 at 0.9467 0.7854 0.4913; neighbours 1 S at 2.09 Å, 1 As at 2.26 Å
S ×1 at 0.7905 0.9414 0.5334; neighbours 1 S at 2.09 Å, 1 As at 2.30 Å
S ×1 at 0.1381 0.4684 0.6145; neighbours 2 As at 2.24 Å
S ×1 at 0.2016 0.3925 0.0751; neighbours 2 As at 2.25–2.31 Å
S ×1 at 0.4514 0.1595 0.1520; neighbours 2 S at 2.06 Å
S ×1 at 0.2890 0.2501 0.2114; neighbours 1 S at 2.06 Å, 1 As at 2.31 Å
S ×1 at 0.4343 0.7046 0.1795; neighbours 2 As at 2.25–2.28 Å
S ×1 at 0.8068 0.3209 0.7249; neighbours 2 As at 2.24–2.26 Å
S ×1 at 0.1875 0.9976 0.7554; neighbours 2 As at 2.29–2.33 Å
S ×1 at 0.3511 0.3378 0.3950; neighbours 2 As at 2.25 Å
S ×1 at 0.6626 0.5476 0.2886; neighbours 2 As at 2.24–2.28 Å
S ×1 at 0.4526 0.8016 0.4151; neighbours 2 As at 2.25 Å
S ×1 at 0.9309 0.6742 0.0345; neighbours 1 S at 2.11 Å, 1 As at 2.30 Å
S ×1 at 0.2191 0.9890 0.1054; neighbours 1 S at 2.07 Å, 1 As at 2.29 Å
Volume 52.1 Å³ per formula unit, formation energy 4 kJ/mol

### XeSO3F2
Space group Pbca (No. 61), 56 atoms in the conventional cell
Cell: a = 9.617 Å, b = 9.927 Å, c = 9.860 Å
S ×8 at 0.5326 0.7272 0.9806; neighbours 3 O at 1.42–1.50 Å, 1 F at 1.56 Å
Xe ×8 at 0.6766 0.5446 0.6683; neighbours 1 F at 1.95 Å, 1 O at 2.19 Å
O ×8 at 0.0130 0.6376 0.9544; neighbours 1 S at 1.50 Å, 1 Xe at 2.19 Å
O ×8 at 0.8279 0.1805 0.9867; neighbours 1 S at 1.42 Å
O ×8 at 0.4583 0.7200 0.8565; neighbours 1 S at 1.42 Å
F ×8 at 0.5501 0.1348 0.4201; neighbours 1 S at 1.56 Å
F ×8 at 0.1819 0.9540 0.7229; neighbours 1 Xe at 1.95 Å
Volume 117.7 Å³ per formula unit, formation energy -678 kJ/mol